## Crystal structures of Ca2AuPb (calculated, machine-learned potential, ±3 kJ/mol)

a) P4/mmm, 104.2 Å³ per formula unit, energy above the lowest 4.6 kJ/mol; a = 5.381 Å, c = 3.601 Å
   Ca (0.000, 0.500, 0.000): 4 Au at 3.24 Å, 4 Pb at 3.24 Å, 6 Ca at 3.60–3.80 Å
   Pb (0.000, 0.000, 0.500): 8 Ca at 3.24 Å, 2 Pb at 3.60 Å
   Au (0.500, 0.500, 0.500): 8 Ca at 3.24 Å

b) Fm-3m, 103.6 Å³ per formula unit, energy above the lowest 0.0 kJ/mol; a = 7.456 Å
   Ca (0.250, 0.750, 0.750): 4 Au at 3.23 Å, 4 Pb at 3.23 Å, 6 Ca at 3.73 Å
   Pb (0.500, 0.000, 0.000): 8 Ca at 3.23 Å
   Au (0.000, 0.000, 0.000): 8 Ca at 3.23 Å


## Relaxed crystal structures (±0.05 eV per atom)

YAu2Pb
Space group Fmmm (No. 69), 16 atoms in the conventional cell
Cell: a = 6.922 Å, b = 6.995 Å, c = 7.066 Å
Y ×4 at 0.5000 0.0000 0.0000; neighbours 8 Au at 3.03 Å, 6 Pb at 3.46–3.53 Å
Pb ×4 at 0.5000 0.5000 0.0000; neighbours 8 Au at 3.03 Å, 6 Y at 3.46–3.53 Å
Au ×8 at 0.7500 0.2500 0.7500; neighbours 4 Pb at 3.03 Å, 4 Y at 3.03 Å
Volume 85.5 Å³ per formula unit, formation energy -2.27 eV per formula unit

---

LiEr3
Space group P6_3/mmc (No. 194), 8 atoms in the conventional cell
Cell: a = 6.842 Å, c = 5.499 Å
Li ×2 at 0.3333 0.6667 0.7500; neighbours 12 Er at 3.38–3.42 Å
Er ×6 at 0.1676 0.3352 0.2500; neighbours 4 Li at 3.38–3.42 Å, 8 Er at 3.39–3.44 Å
Volume 111.5 Å³ per formula unit, formation energy 0.75 eV per formula unit

---

BaAl2O6
Space group Pc (No. 7), 36 atoms in the conventional cell
Cell: a = 9.557 Å, b = 5.489 Å, c = 14.156 Å, β = 129.83 °
Ba ×2 at 0.6376 0.3705 0.6609; neighbours 9 O at 2.67–3.56 Å
Ba ×2 at 0.1995 0.1378 0.1574; neighbours 9 O at 2.70–3.52 Å
Al ×2 at 0.4948 0.3410 0.8397; neighbours 4 O at 1.72–1.80 Å
Al ×2 at 0.6806 0.1470 0.3426; neighbours 4 O at 1.72–1.80 Å
Al ×2 at 0.1220 0.3841 0.7975; neighbours 4 O at 1.72–1.89 Å
Al ×2 at 0.9705 0.1286 0.2957; neighbours 4 O at 1.72–1.91 Å
O ×2 at 0.2699 0.2959 0.7738; neighbours 2 Al at 1.72 Å, 2 Ba at 2.72–3.38 Å
O ×2 at 0.7824 0.2071 0.2795; neighbours 2 Al at 1.72 Å, 2 Ba at 2.67–3.44 Å
O ×2 at 0.6072 0.3088 0.0004; neighbours 1 Al at 1.80 Å, 1 Ba at 2.74 Å
O ×2 at 0.8805 0.1184 0.5014; neighbours 1 Al at 1.80 Å, 1 Ba at 2.74 Å
O ×2 at 0.5515 0.1164 0.7836; neighbours 2 Al at 1.73 Å, 2 Ba at 2.73–2.96 Å
O ×2 at 0.5292 0.3803 0.3013; neighbours 2 Al at 1.72 Å, 2 Ba at 2.76–3.09 Å
O ×2 at 0.1444 0.4895 0.9802; neighbours 1 O at 1.35 Å, 1 Ba at 2.93 Å
O ×2 at 0.3156 0.1451 0.4728; neighbours 1 O at 1.33 Å, 1 Ba at 2.76 Å
O ×2 at 0.9601 0.1718 0.7581; neighbours 2 Al at 1.72 Å, 1 Ba at 2.67 Å
O ×2 at 0.0272 0.3339 0.2332; neighbours 2 Al at 1.72 Å, 2 Ba at 2.70–3.56 Å
O ×2 at 0.2707 0.5701 0.4697; neighbours 1 O at 1.35 Å, 1 Al at 1.89 Å, 2 Ba at 2.94–3.52 Å
O ×2 at 0.1721 0.8661 0.9682; neighbours 1 O at 1.33 Å, 1 Al at 1.91 Å, 1 Ba at 2.93 Å
Volume 142.6 Å³ per formula unit, formation energy -21.76 eV per formula unit

---

Eu3Ta
Space group I4/mmm (No. 139), 8 atoms in the conventional cell
Cell: a = 5.061 Å, c = 9.622 Å
Eu ×4 at 0.0000 0.5000 0.2500; neighbours 4 Ta at 3.49 Å, 10 Eu at 3.49–4.81 Å
Eu ×2 at 0.5000 0.5000 0.0000; neighbours 8 Eu at 3.49 Å, 4 Ta at 3.58 Å
Ta ×2 at 0.5000 0.5000 0.5000; neighbours 12 Eu at 3.49–3.58 Å
Volume 123.2 Å³ per formula unit, formation energy 3.04 eV per formula unit

---

TcAl4
Space group Cm (No. 8), 30 atoms in the conventional cell
Cell: a = 5.179 Å, b = 17.465 Å, c = 5.126 Å, β = 100.91 °
Al ×2 at 0.6455 0.5000 0.5064; neighbours 4 Tc at 2.61–2.79 Å, 7 Al at 2.66–2.97 Å
Al ×2 at 0.9933 0.5000 0.1442; neighbours 4 Tc at 2.59–2.80 Å, 5 Al at 2.67–2.98 Å
Al ×4 at 0.1582 0.5774 0.6849; neighbours 2 Tc at 2.46–2.49 Å, 8 Al at 2.70–2.98 Å
Al ×4 at 0.3213 0.6193 0.2207; neighbours 3 Tc at 2.61–2.71 Å, 7 Al at 2.67–2.94 Å
Al ×4 at 0.1823 0.8760 0.8110; neighbours 3 Tc at 2.64–2.73 Å, 6 Al at 2.66–2.95 Å
Al ×4 at 0.1823 0.7351 0.5866; neighbours 8 Al at 2.64–2.94 Å, 2 Tc at 2.65–2.77 Å
Al ×4 at 0.0221 0.7488 0.0665; neighbours 9 Al at 2.59–2.95 Å, 2 Tc at 2.67–2.75 Å
Tc ×2 at 0.9861 0.0000 0.9929; neighbours 10 Al at 2.49–2.80 Å, 2 Tc at 3.28 Å
Tc ×4 at 0.3328 0.8629 0.3315; neighbours 11 Al at 2.46–2.79 Å, 1 Tc at 3.28 Å
Volume 75.9 Å³ per formula unit, formation energy -1.95 eV per formula unit

---

CoPaO3
Space group Pm-3m (No. 221), 5 atoms in the conventional cell
Cell: a = 3.754 Å
Pa ×1 at 0.5000 0.5000 0.5000; neighbours 12 O at 2.65 Å
Co ×1 at 0.0000 0.0000 0.0000; neighbours 6 O at 1.88 Å
O ×3 at 0.0000 0.0000 0.5000; neighbours 2 Co at 1.88 Å, 4 Pa at 2.65 Å
Volume 52.9 Å³ per formula unit, formation energy -11.62 eV per formula unit

---

LiFeO3
Space group Pm (No. 6), 5 atoms in the conventional cell
Cell: a = 4.667 Å, b = 3.149 Å, c = 4.755 Å, β = 112.89 °
Li ×1 at 0.7958 0.0000 0.1833; neighbours 5 O at 1.98–2.08 Å
Fe ×1 at 0.4625 0.5000 0.5594; neighbours 4 O at 1.64–1.80 Å
O ×1 at 0.5342 0.5000 0.9256; neighbours 1 Fe at 1.64 Å, 2 Li at 2.08 Å
O ×1 at 0.0927 0.5000 0.3341; neighbours 1 Fe at 1.64 Å, 2 Li at 2.03 Å
O ×1 at 0.6146 0.0000 0.4976; neighbours 2 Fe at 1.80 Å, 1 Li at 1.98 Å
Volume 64.4 Å³ per formula unit, formation energy -6.39 eV per formula unit

---

SmTiFe11
Space group Imm2 (No. 44), 26 atoms in the conventional cell
Cell: a = 4.762 Å, b = 8.539 Å, c = 8.534 Å
Sm ×2 at 0.5000 0.5000 0.4944; neighbours 19 Fe at 2.98–3.28 Å, 1 Ti at 3.19 Å, 2 Sm at 4.76 Å
Ti ×2 at 0.5000 0.5000 0.8677; neighbours 13 Fe at 2.37–2.91 Å, 1 Sm at 3.19 Å
Fe ×8 at 0.7489 0.2514 0.2489; neighbours 9 Fe at 2.37–2.62 Å, 1 Ti at 2.66 Å, 2 Sm at 3.21–3.28 Å
Fe ×2 at 0.0000 0.5000 0.2683; neighbours 10 Fe at 2.44–2.72 Å, 2 Sm at 3.06 Å
Fe ×2 at 0.0000 0.5000 0.7270; neighbours 8 Fe at 2.46–2.68 Å, 2 Ti at 2.67 Å, 2 Sm at 3.10 Å
Fe ×4 at 0.5000 0.2182 0.0009; neighbours 9 Fe at 2.44–2.72 Å, 1 Ti at 2.66 Å, 2 Sm at 3.02 Å
Fe ×2 at 0.5000 0.5000 0.1452; neighbours 1 Ti at 2.37 Å, 12 Fe at 2.59–2.95 Å, 1 Sm at 2.98 Å
Fe ×4 at 0.0000 0.6432 0.0002; neighbours 11 Fe at 2.45–2.95 Å, 2 Ti at 2.91 Å, 1 Sm at 3.05 Å
Volume 173.5 Å³ per formula unit, formation energy -0.32 eV per formula unit


## RAu2Pb in Fm-3m (No. 225): R = La, Ce, Pr and Nd (±0.05 eV/atom)

compound  a (Å)  volume per formula unit (Å³)  R–Au distance (Å)  energy of formation (eV/atom)
LaAu2Pb   7.198  93.2                          3.12               -0.600
CeAu2Pb   7.141  91.0                          3.09               -0.606
PrAu2Pb   7.120  90.2                          3.08               -0.609
NdAu2Pb   7.098  89.4                          3.07               -0.604


## Relaxed crystal structure (±0.7 kcal/mol per atom)

Pb2BiAuTe2S3
Space group Pmn2_1 (No. 31), 18 atoms in the conventional cell
Cell: a = 4.042 Å, b = 9.311 Å, c = 12.326 Å
Bi ×2 at 0.0000 0.3455 0.4173; neighbours 5 S at 2.61–2.84 Å
Te ×2 at 0.5000 0.9994 0.3942; neighbours 2 Au at 2.67 Å
Te ×2 at 0.5000 0.9980 0.1097; neighbours 2 Au at 2.68 Å, 1 Pb at 3.49 Å
Pb ×2 at 0.0000 0.3163 0.0804; neighbours 5 S at 2.80–3.02 Å
Pb ×2 at 0.5000 0.6695 0.2461; neighbours 5 S at 2.76–2.95 Å, 1 Te at 3.49 Å
Au ×2 at 0.0000 0.0020 0.2523; neighbours 4 Te at 2.67 Å
S ×2 at 0.5000 0.3735 0.2578; neighbours 3 Pb at 2.76–3.02 Å, 2 Bi at 2.83 Å
S ×2 at 0.5000 0.3828 0.5762; neighbours 3 Pb at 2.80–2.95 Å, 2 Bi at 2.84 Å
S ×2 at 0.5000 0.3745 0.9161; neighbours 1 Bi at 2.61 Å, 4 Pb at 2.91–2.94 Å
Volume 232.0 Å³ per formula unit, formation energy -61 kcal/mol